# Crystal structures (computed, from a machine-learned potential, ±1.2 kcal/mol per atom)

### Er2OsAg
Space group Fm-3m (No. 225), 16 atoms in the conventional cell
Cell: a = 6.874 Å
Er ×8; neighbours 4 Os at 2.98 Å, 4 Ag at 2.98 Å, 6 Er at 3.44 Å
Ag ×4; neighbours 8 Er at 2.98 Å, 6 Os at 3.44 Å
Os ×4; neighbours 8 Er at 2.98 Å, 6 Ag at 3.44 Å
Volume 81.2 Å³ per formula unit, formation energy -26 kcal/mol
Same arrangement of atoms: NbV2Os, Hf2TcRe, ScAu2Cd, Sc2AgTl

### LiMn3B3O9
Space group P1 (No. 1), 32 atoms in the conventional cell
Cell: a = 5.163 Å, b = 5.768 Å, c = 11.836 Å, α = 84.45 °, β = 80.79 °, γ = 88.29 °
Li ×1; neighbours 4 O at 1.89–2.14 Å
Li ×1; neighbours 4 O at 1.85–2.00 Å
Mn ×1; neighbours 5 O at 1.88–2.01 Å
Mn ×1; neighbours 5 O at 1.84–2.23 Å
Mn ×1; neighbours 5 O at 1.89–2.10 Å
Mn ×1; neighbours 5 O at 1.86–2.06 Å
Mn ×1; neighbours 5 O at 2.02–2.18 Å
Mn ×1; neighbours 5 O at 2.02–2.21 Å
B ×1; neighbours 3 O at 1.33–1.40 Å
B ×1; neighbours 3 O at 1.35–1.42 Å
B ×1; neighbours 3 O at 1.35–1.39 Å
B ×1; neighbours 3 O at 1.34–1.41 Å
B ×1; neighbours 3 O at 1.33–1.40 Å
B ×1; neighbours 3 O at 1.37–1.40 Å
O ×1; neighbours 1 B at 1.40 Å, 2 Mn at 1.88–2.12 Å
O ×1; neighbours 1 B at 1.33 Å, 1 Li at 1.89 Å, 1 Mn at 2.02 Å
O ×1; neighbours 1 B at 1.37 Å, 1 Li at 1.97 Å, 2 Mn at 2.00–2.21 Å
O ×1; neighbours 1 B at 1.40 Å, 2 Mn at 1.92–2.06 Å
O ×1; neighbours 1 B at 1.35 Å, 1 Mn at 1.84 Å
O ×1; neighbours 1 B at 1.42 Å, 2 Mn at 1.92–2.23 Å, 1 Li at 2.14 Å
O ×1; neighbours 1 B at 1.37 Å, 2 Mn at 1.94–2.09 Å
O ×1; neighbours 1 B at 1.39 Å, 2 Mn at 1.93–2.04 Å
O ×1; neighbours 1 B at 1.35 Å, 1 Li at 1.85 Å, 1 Mn at 1.90 Å
O ×1; neighbours 1 B at 1.34 Å, 1 Mn at 1.86 Å
O ×1; neighbours 1 B at 1.37 Å, 2 Mn at 1.91–2.08 Å
O ×1; neighbours 1 B at 1.41 Å, 2 Mn at 1.95–2.05 Å
O ×1; neighbours 1 B at 1.40 Å, 2 Mn at 1.89–2.14 Å
O ×1; neighbours 1 B at 1.33 Å, 1 Li at 1.90 Å, 1 Mn at 2.02 Å
O ×1; neighbours 1 B at 1.37 Å, 1 Li at 1.97 Å, 2 Mn at 2.10–2.18 Å
O ×1; neighbours 1 B at 1.40 Å, 2 Mn at 1.91–2.07 Å
O ×1; neighbours 1 B at 1.37 Å, 1 Li at 1.91 Å, 1 Mn at 1.93 Å
O ×1; neighbours 1 B at 1.40 Å, 1 Li at 2.00 Å, 2 Mn at 2.01–2.14 Å
Volume 173.1 Å³ per formula unit, formation energy -858 kcal/mol

### MnPO4
Space group Fdd2 (No. 43), 48 atoms in the conventional cell
Cell: a = 5.460 Å, b = 10.988 Å, c = 9.054 Å
Mn ×8; neighbours 6 O at 1.90–2.42 Å
P ×8; neighbours 4 O at 1.52–1.55 Å
O ×16; neighbours 1 P at 1.55 Å, 2 Mn at 1.90–2.42 Å
O ×16; neighbours 1 P at 1.52 Å, 1 Mn at 1.90 Å
Volume 67.9 Å³ per formula unit, formation energy -317 kcal/mol

### AgCo2N3
Space group R-3m (No. 166), 18 atoms in the conventional cell
Cell: a = 2.806 Å, c = 25.579 Å
Co ×6; neighbours 6 N at 1.86–2.05 Å
Ag ×3; neighbours 2 N at 2.09 Å
N ×3; neighbours 6 Co at 2.05 Å
N ×6; neighbours 3 Co at 1.86 Å, 1 Ag at 2.09 Å
Volume 58.1 Å³ per formula unit, formation energy 83 kcal/mol

### LiCu2F6
Space group P2_1/c (No. 14), 36 atoms in the conventional cell
Cell: a = 5.548 Å, b = 4.556 Å, c = 15.098 Å, β = 100.24 °
Li ×4; neighbours 6 F at 1.91–2.09 Å
Cu ×4; neighbours 6 F at 1.84–2.20 Å
Cu ×4; neighbours 6 F at 1.84–1.93 Å
F ×4; neighbours 2 Cu at 1.84–2.05 Å, 1 Li at 1.92 Å
F ×4; neighbours 2 Cu at 1.86–1.99 Å, 1 Li at 2.09 Å
F ×4; neighbours 1 Cu at 1.84 Å, 2 Li at 1.91–2.07 Å
F ×4; neighbours 2 Cu at 1.90–1.93 Å, 1 Li at 2.07 Å
F ×4; neighbours 2 Cu at 1.89–2.00 Å, 1 Li at 2.08 Å
F ×4; neighbours 3 Cu at 1.90–2.20 Å
Volume 93.9 Å³ per formula unit, formation energy -407 kcal/mol

### KCaZrNbO6
Space group F-43m (No. 216), 40 atoms in the conventional cell
Cell: a = 8.076 Å
K ×4; neighbours 12 O at 2.86 Å
Ca ×4; neighbours 12 O at 2.86 Å
Zr ×4; neighbours 6 O at 2.07 Å
Nb ×4; neighbours 6 O at 1.97 Å
O ×24; neighbours 1 Nb at 1.97 Å, 1 Zr at 2.07 Å, 2 K at 2.86 Å, 2 Ca at 2.86 Å
Volume 131.7 Å³ per formula unit, formation energy -724 kcal/mol
Same arrangement of atoms: NaSrBiZrO6, BaSmEuBiO6, SrEuZrSbO6, BaCaBiSbO6

### CaCu2Eu2O6
Space group C2/c (No. 15), 44 atoms in the conventional cell
Cell: a = 15.330 Å, b = 6.109 Å, c = 6.045 Å, β = 108.44 °
Ca ×4; neighbours 8 O at 2.33–2.76 Å
Eu ×8; neighbours 8 O at 2.26–2.81 Å
Cu ×8; neighbours 4 O at 1.93–2.01 Å
O ×8; neighbours 1 Cu at 2.01 Å, 4 Eu at 2.32–2.53 Å
O ×8; neighbours 2 Cu at 1.94–1.97 Å, 2 Ca at 2.33–2.55 Å, 1 Eu at 2.37 Å
O ×8; neighbours 1 Cu at 1.93 Å, 3 Eu at 2.26–2.81 Å, 2 Ca at 2.40–2.76 Å
Volume 134.3 Å³ per formula unit, formation energy -618 kcal/mol

### Ba2ScBiTi2O9
Space group Cm (No. 8), 30 atoms in the conventional cell
Cell: a = 5.690 Å, b = 17.000 Å, c = 4.100 Å, β = 90.27 °
Ba ×4; neighbours 12 O at 2.76–3.09 Å
Sc ×2; neighbours 6 O at 2.01–2.21 Å
Ti ×4; neighbours 6 O at 1.80–2.30 Å
Bi ×2; neighbours 5 O at 2.15–2.75 Å
O ×4; neighbours 2 Ti at 1.80–2.30 Å, 3 Ba at 2.78–2.86 Å
O ×2; neighbours 2 Sc at 2.04–2.15 Å, 1 Bi at 2.22 Å, 2 Ba at 2.86 Å
O ×4; neighbours 1 Ti at 2.02 Å, 1 Bi at 2.15 Å, 1 Sc at 2.21 Å, 2 Ba at 2.81–3.09 Å
O ×4; neighbours 2 Ti at 1.94–2.04 Å, 4 Ba at 2.76–2.96 Å
O ×4; neighbours 1 Ti at 1.91 Å, 1 Sc at 2.01 Å, 1 Bi at 2.75 Å, 2 Ba at 2.76–2.92 Å
Volume 198.3 Å³ per formula unit, formation energy -1087 kcal/mol